# Relaxed crystal structure (computed, machine-learned potential, ±0.07 eV per atom)

YbAc3
Space group I4/mmm (No. 139), 8 atoms in the conventional cell
Cell: a = 5.532 Å, c = 11.055 Å
Ac ×4; neighbours 4 Yb at 3.91 Å, 8 Ac at 3.91 Å
Ac ×2; neighbours 8 Ac at 3.91 Å, 4 Yb at 3.91 Å
Yb ×2; neighbours 12 Ac at 3.91 Å
Volume 169.2 Å³ per formula unit, formation energy 0.09 eV per formula unit
Same arrangement of atoms: YbEr3, La3Eu, Cd3Bi, SrTb3